Relaxed crystal structure (computed, machine-learned potential, ±0.05 eV per atom)

### Ba36Al9Sn23
Space group Amm2 (No. 38), 136 atoms in the conventional cell
Cell: a = 13.046 Å, b = 19.518 Å, c = 19.477 Å
Ba ×8 at 0.7497 0.6028 0.6763; neighbours 5 Sn at 3.60–3.86 Å, 2 Al at 3.97–4.04 Å, 8 Ba at 3.99–4.55 Å
Ba ×8 at 0.7500 0.3979 0.3242; neighbours 6 Sn at 3.60–3.98 Å, 8 Ba at 3.99–4.56 Å, 1 Al at 4.03 Å
Ba ×8 at 0.7485 0.3238 0.8980; neighbours 6 Sn at 3.60–3.97 Å, 8 Ba at 3.97–4.56 Å, 1 Al at 4.01 Å
Ba ×8 at 0.7477 0.6761 0.1019; neighbours 6 Sn at 3.60–3.97 Å, 8 Ba at 3.97–4.56 Å, 1 Al at 4.02 Å
Ba ×4 at 0.0000 0.5947 0.7958; neighbours 3 Al at 3.50–4.04 Å, 5 Sn at 3.57–4.02 Å, 7 Ba at 3.70–4.52 Å
Ba ×4 at 0.0000 0.4054 0.2030; neighbours 2 Al at 3.49 Å, 6 Sn at 3.57–4.00 Å, 7 Ba at 3.69–4.50 Å
Ba ×4 at 0.0000 0.2058 0.9055; neighbours 2 Al at 3.54 Å, 6 Sn at 3.56–4.04 Å, 7 Ba at 3.66–4.50 Å
Ba ×4 at 0.0000 0.7921 0.0935; neighbours 3 Al at 3.51–4.07 Å, 5 Sn at 3.56–3.75 Å, 7 Ba at 3.66–4.52 Å
Ba ×4 at 0.5000 0.5979 0.8093; neighbours 6 Sn at 3.59–3.88 Å, 9 Ba at 3.82–4.60 Å
Ba ×4 at 0.5000 0.4023 0.1911; neighbours 6 Sn at 3.58–3.87 Å, 9 Ba at 3.81–4.61 Å
Ba ×4 at 0.5000 0.1906 0.9022; neighbours 6 Sn at 3.58–3.87 Å, 9 Ba at 3.81–4.61 Å
Ba ×4 at 0.5000 0.8093 0.0979; neighbours 6 Sn at 3.58–3.87 Å, 9 Ba at 3.81–4.60 Å
Ba ×4 at 0.6480 0.5000 0.5006; neighbours 4 Sn at 3.52–3.60 Å, 2 Al at 3.53 Å, 9 Ba at 3.86–4.61 Å
Ba ×4 at 0.6483 0.5000 0.9998; neighbours 2 Al at 3.52 Å, 4 Sn at 3.53–3.60 Å, 9 Ba at 3.87–4.61 Å
Al ×8 at 0.8989 0.9318 0.0023; neighbours 3 Al at 2.64–2.83 Å, 2 Sn at 2.72–3.01 Å, 5 Ba at 3.51–4.03 Å
Al ×4 at 0.8984 0.5000 0.0671; neighbours 2 Al at 2.62–2.65 Å, 3 Sn at 2.72–3.06 Å, 5 Ba at 3.49–4.02 Å
Al ×4 at 0.8985 0.5000 0.9324; neighbours 2 Al at 2.62–2.65 Å, 3 Sn at 2.72–3.07 Å, 5 Ba at 3.50–4.01 Å
Al ×2 at 0.0000 0.5000 0.6114; neighbours 4 Al at 2.83 Å, 8 Ba at 4.04–4.07 Å
Sn ×8 at 0.7561 0.8305 0.9997; neighbours 1 Al at 2.72 Å, 9 Ba at 3.60–3.87 Å
Sn ×4 at 0.7565 0.5000 0.1698; neighbours 1 Al at 2.72 Å, 9 Ba at 3.60–3.87 Å
Sn ×4 at 0.7568 0.5000 0.8300; neighbours 1 Al at 2.72 Å, 9 Ba at 3.60–3.88 Å
Sn ×4 at 0.5000 0.3489 0.9999; neighbours 10 Ba at 3.53–3.87 Å
Sn ×2 at 0.5000 0.5000 0.6514; neighbours 10 Ba at 3.52–3.86 Å
Sn ×2 at 0.5000 0.5000 0.3494; neighbours 10 Ba at 3.52–3.86 Å
Sn ×8 at 0.6259 0.2501 0.2501; neighbours 2 Sn at 3.23–3.28 Å, 8 Ba at 3.58–3.61 Å
Sn ×8 at 0.8733 0.2504 0.2500; neighbours 2 Sn at 3.23–3.31 Å, 8 Ba at 3.56–3.61 Å
Sn ×2 at 0.0000 0.5000 0.3814; neighbours 4 Al at 3.01 Å, 8 Ba at 3.93–4.04 Å
Sn ×4 at 0.0000 0.3754 0.0000; neighbours 4 Al at 3.06 Å, 8 Ba at 3.74–4.02 Å
Volume 2479.7 Å³ per formula unit, formation energy -47.36 eV per formula unit


Relaxed crystal structures (±5 kJ/mol per atom)

### TbSm3
Space group P6_3/mmc (No. 194), 8 atoms in the conventional cell
Cell: a = 7.187 Å, c = 5.753 Å
Tb ×2 at 0.6667 0.3333 0.2500; neighbours 12 Sm at 3.54–3.59 Å
Sm ×6 at 0.3349 0.1674 0.7500; neighbours 4 Tb at 3.54–3.59 Å, 8 Sm at 3.55–3.61 Å
Volume 128.7 Å³ per formula unit, formation energy 3 kJ/mol
Same arrangement of atoms: Mg3Tl, VHg3, Sc3Te, ReAg3

### Mg2NdEr
Space group Fm-3m (No. 225), 16 atoms in the conventional cell
Cell: a = 7.592 Å
Nd ×4 at 0.0000 0.0000 0.5000; neighbours 8 Mg at 3.29 Å, 6 Er at 3.80 Å
Er ×4 at 0.5000 0.0000 0.5000; neighbours 8 Mg at 3.29 Å, 6 Nd at 3.80 Å
Mg ×8 at 0.2500 0.7500 0.2500; neighbours 4 Er at 3.29 Å, 4 Nd at 3.29 Å
Volume 109.4 Å³ per formula unit, formation energy -41 kJ/mol
Same arrangement of atoms: TbSmHg2, PrDyTl2, Mg2LaCd, DyLuCu2

### Cs2CoF6
Space group Fm-3m (No. 225), 36 atoms in the conventional cell
Cell: a = 8.799 Å
Cs ×8 at 0.7500 0.7500 0.2500; neighbours 12 F at 3.14 Å
Co ×4 at 0.5000 0.5000 0.0000; neighbours 6 F at 1.78 Å
F ×24 at 0.5000 0.0000 0.2974; neighbours 1 Co at 1.78 Å, 4 Cs at 3.14 Å
Volume 170.3 Å³ per formula unit, formation energy -2107 kJ/mol
Same arrangement of atoms: K2MnF6, Cs2GeF6, Rb2PtH6, Sr2RuH6

### KCr3BiO12
Space group P-1 (No. 2), 34 atoms in the conventional cell
Cell: a = 6.837 Å, b = 7.201 Å, c = 10.396 Å, α = 99.08 °, β = 91.45 °, γ = 94.17 °
K ×2 at 0.1709 0.9811 0.6822; neighbours 11 O at 2.72–3.51 Å
Cr ×2 at 0.8447 0.7624 0.9678; neighbours 4 O at 1.59–1.73 Å
Cr ×2 at 0.6323 0.4716 0.2707; neighbours 4 O at 1.59–1.77 Å
Cr ×2 at 0.3761 0.1856 0.3896; neighbours 4 O at 1.60–1.79 Å
Bi ×2 at 0.3588 0.7958 0.0710; neighbours 8 O at 2.25–2.92 Å
O ×2 at 0.9318 0.7857 0.8305; neighbours 1 Cr at 1.59 Å, 1 K at 2.74 Å
O ×2 at 0.3183 0.0668 0.9893; neighbours 1 Cr at 1.73 Å, 2 Bi at 2.28–2.49 Å, 1 K at 3.27 Å
O ×2 at 0.0295 0.7875 0.0815; neighbours 1 Cr at 1.69 Å, 1 Bi at 2.25 Å, 1 K at 3.15 Å
O ×2 at 0.2796 0.4410 0.0430; neighbours 1 Cr at 1.63 Å, 1 Bi at 2.54 Å
O ×2 at 0.6257 0.6782 0.2269; neighbours 1 Cr at 1.63 Å, 1 Bi at 2.68 Å, 1 K at 2.75 Å
O ×2 at 0.8009 0.4735 0.3786; neighbours 1 Cr at 1.59 Å, 1 K at 3.26 Å
O ×2 at 0.3265 0.6970 0.8528; neighbours 1 Cr at 1.67 Å, 1 Bi at 2.27 Å, 1 K at 3.13 Å
O ×2 at 0.5953 0.5905 0.6643; neighbours 2 Cr at 1.77–1.79 Å
O ×2 at 0.5926 0.9777 0.7381; neighbours 1 Cr at 1.66 Å, 1 Bi at 2.36 Å, 1 K at 2.93 Å
O ×2 at 0.8315 0.8481 0.5452; neighbours 1 Cr at 1.61 Å, 2 K at 2.72–2.83 Å
O ×2 at 0.4471 0.8132 0.5065; neighbours 1 Cr at 1.60 Å, 1 K at 2.86 Å
O ×2 at 0.1825 0.6867 0.3039; neighbours 1 Bi at 2.92 Å, 1 K at 3.51 Å
Volume 251.9 Å³ per formula unit, formation energy -2317 kJ/mol